## MHo3S6 in P2_1/m (No. 11): M = La, Ce, Pr and Nd (calculated, ±0.7 kcal/mol per atom)

compound  a (Å)   b (Å)  c (Å)   β (°)  M–S distance (Å)  formation energy from the elements (kcal/mol)
LaHo3S6   10.973  3.994  11.294  108.6  2.94              -563
CeHo3S6   10.953  3.971  11.265  108.5  2.91              -561
PrHo3S6   10.938  3.961  11.245  108.5  2.89              -557
NdHo3S6   10.928  3.952  11.235  108.5  2.87              -556

## XHoIn2 in Fm-3m (No. 225): X = Ce, Sm, Er and Tm (±0.05 eV/atom)

compound,a (Å),volume per formula unit (Å³),X–In distance (Å),energy of formation (eV/atom)
CeHoIn2,7.573,108.6,3.28,-0.584
SmHoIn2,7.487,104.9,3.24,-0.605
ErHoIn2,7.384,100.7,3.20,-0.584
TmHoIn2,7.376,100.3,3.19,-0.576

## GIn3 in Pm-3m (No. 221): G = Ce, Pr, Nd, Pm, Sm, Eu, Ho, Tm and Lu (±5 kJ/mol per atom)

| compound | a (Å) | volume per formula unit (Å³) | G–In distance (Å) | formation energy from the elements (kJ/mol) |
| --- | --- | --- | --- | --- |
| CeIn3 | 4.654 | 100.8 | 3.29 | -227 |
| PrIn3 | 4.640 | 99.9 | 3.28 | -232 |
| NdIn3 | 4.625 | 98.9 | 3.27 | -230 |
| PmIn3 | 4.612 | 98.1 | 3.26 | -228 |
| SmIn3 | 4.597 | 97.2 | 3.25 | -224 |
| EuIn3 | 4.677 | 102.3 | 3.31 | -178 |
| HoIn3 | 4.547 | 94.0 | 3.22 | -208 |
| TmIn3 | 4.533 | 93.1 | 3.21 | -193 |
| LuIn3 | 4.519 | 92.3 | 3.20 | -166 |

## LIr2Ge2 in P4/nmm (No. 129): L = La, Ce, Pr, Nd, Sm and Tb (±1.2 kcal/mol per atom)

compound,a (Å),c (Å),volume per formula unit (Å³),L–Ir distance (Å),energy of formation (kcal/mol)
LaIr2Ge2,4.268,10.066,91.7,3.25,-95
CeIr2Ge2,4.237,10.030,90.0,3.22,-99
PrIr2Ge2,4.235,10.012,89.8,3.22,-96
NdIr2Ge2,4.225,10.007,89.3,3.21,-96
SmIr2Ge2,4.208,9.993,88.5,3.20,-95
TbIr2Ge2,4.175,10.017,87.3,3.18,-93

## XIrP in I4_1md (No. 109): X = La, Ce, Pr and Nd (±5 kJ/mol per atom)

| compound | a (Å) | c (Å) | volume per formula unit (Å³) | energy of formation (kJ/mol) |
| --- | --- | --- | --- | --- |
| LaIrP | 4.154 | 14.121 | 60.9 | -343 |
| CeIrP | 4.057 | 14.199 | 58.4 | -367 |
| PrIrP | 4.078 | 14.090 | 58.6 | -353 |
| NdIrP | 4.061 | 14.065 | 58.0 | -354 |

## LIrSn in P-62m (No. 189): L = La, Ce, Pr, Nd, Tb and Tm

compound	a (Å)	c (Å)	L–Ir distance (Å)	formation energy (kJ/mol)
LaIrSn	7.480	4.186	3.07	-242
CeIrSn	7.452	4.052	3.03	-271
PrIrSn	7.409	4.115	3.04	-259
NdIrSn	7.392	4.094	3.03	-260
TbIrSn	7.370	3.958	2.98	-266
TmIrSn	7.429	3.780	2.95	-269